# Polymorphs of CsAuBr3 (computed, machine-learned potential, ±7 meV/atom)

1) Pm-3m, 150.5 Å³ per formula unit, energy above the lowest 58 meV/atom; a = 5.320 Å
   Cs (0.000, 0.000, 0.000): 12 Br at 3.76 Å
   Au (0.500, 0.500, 0.500): 6 Br at 2.66 Å
   Br (0.500, 0.500, 0.000): 2 Au at 2.66 Å, 4 Cs at 3.76 Å
2) I4/mmm, 165.7 Å³ per formula unit, energy above the lowest 0 meV/atom; a = 7.681 Å, c = 11.236 Å
   Cs (0.500, 0.000, 0.250): 12 Br at 3.86–3.92 Å
   Au (0.000, 0.000, 0.000): 4 Br at 2.45 Å
   Au (0.000, 0.000, 0.500): 6 Br at 2.42–2.98 Å
   Br (0.000, 0.000, 0.285): 1 Au at 2.42 Å, 4 Cs at 3.86 Å
   Br (0.774, 0.226, 0.000): 2 Au at 2.45–2.98 Å, 4 Cs at 3.92 Å


# Polymorphs of CsAuCl3

a) I4/mmm, 147.0 Å³ per formula unit, energy above the lowest 0 meV/atom
   Cs: 12 Cl at 3.72–3.76 Å
   Au: 6 Cl at 2.29–2.92 Å
   Au: 4 Cl at 2.30 Å
   Cl: 1 Au at 2.29 Å, 4 Cs at 3.72 Å
   Cl: 2 Au at 2.30–2.92 Å, 4 Cs at 3.76 Å
b) Pm-3m, 130.6 Å³ per formula unit, energy above the lowest 77 meV/atom
   Cs: 12 Cl at 3.59 Å
   Au: 6 Cl at 2.54 Å
   Cl: 2 Au at 2.54 Å, 4 Cs at 3.59 Å